Li2Fe5Si5O16 polymorphs (calculated, machine-learned potential, ±18 kJ/mol)

a) P2_1, 335.0 Å³ per formula unit, energy above the lowest 79.3 kJ/mol; a = 6.856 Å, b = 9.784 Å, c = 9.989 Å, β = 90.9 °
   Li: 4 O at 1.87–2.04 Å
   Fe: 4 to 5 O at 1.92–2.46 Å
   Si: 4 O at 1.58–1.72 Å
   O: 1 to 2 Si at 1.58–1.72 Å, 1 to 3 Fe at 1.92–2.46 Å, 0 to 1 Li at 1.87–2.04 Å

b) P1, 350.1 Å³ per formula unit, energy above the lowest 0.0 kJ/mol; a = 5.024 Å, b = 6.980 Å, c = 9.986 Å, α = 90.5 °, β = 90.3 °, γ = 90.7 °
   Li: 3 to 4 O at 1.87–2.46 Å
   Fe: 4 O at 1.96–2.11 Å
   Si: 4 O at 1.59–1.69 Å
   O: 1 to 2 Si at 1.59–1.69 Å, 0 to 1 Li at 1.87–2.46 Å, 0 to 2 Fe at 1.96–2.11 Å